Relaxed crystal structures (computed, from a machine-learned potential, ±0.07 eV/atom)

SrPtIn
Space group Pnma (No. 62), 12 atoms in the conventional cell
Cell: a = 7.522 Å, b = 4.529 Å, c = 8.365 Å
Sr ×4 at 0.9725 0.2500 0.3213; neighbours 6 Pt at 3.13–4.13 Å, 6 In at 3.37–3.52 Å, 6 Sr at 3.77–4.53 Å
In ×4 at 0.3521 0.2500 0.5667; neighbours 4 Pt at 2.80 Å, 2 In at 3.37 Å, 6 Sr at 3.37–3.52 Å
Pt ×4 at 0.7796 0.7500 0.1192; neighbours 4 In at 2.80 Å, 6 Sr at 3.13–4.13 Å
Volume 71.2 Å³ per formula unit, formation energy −0.769 eV/atom

SrPtIn4
Space group Cmcm (No. 63), 24 atoms in the conventional cell
Cell: a = 4.512 Å, b = 16.915 Å, c = 7.433 Å
Sr ×4 at 0.5000 0.6258 0.7500; neighbours 13 In at 3.27–3.84 Å, 4 Pt at 3.39–4.08 Å, 2 Sr at 4.51 Å
In ×8 at 0.5000 0.8157 0.5499; neighbours 3 Pt at 2.71–2.79 Å, 6 In at 2.97–3.34 Å, 3 Sr at 3.32–3.54 Å
In ×4 at 0.0000 0.5000 0.0000; neighbours 6 In at 3.14 Å, 4 Sr at 3.62 Å
In ×4 at 0.5000 0.5678 0.2500; neighbours 1 Pt at 2.65 Å, 8 In at 3.14–3.34 Å, 3 Sr at 3.27–3.84 Å
Pt ×4 at 0.0000 0.7754 0.7500; neighbours 7 In at 2.65–2.79 Å, 4 Sr at 3.39–4.08 Å
Volume 141.8 Å³ per formula unit, formation energy −0.569 eV/atom

Tb6Pt12In23
Space group C2/m (No. 12), 82 atoms in the conventional cell
Cell: a = 28.206 Å, b = 4.369 Å, c = 14.640 Å, β = 112.50 °
Tb ×4 at 0.5445 0.0000 0.6975; neighbours 6 Pt at 3.03–4.10 Å, 11 In at 3.18–3.56 Å, 2 Tb at 4.37 Å
Tb ×4 at 0.8338 0.0000 0.4698; neighbours 6 Pt at 2.83–4.06 Å, 10 In at 3.16–3.52 Å, 2 Tb at 4.37 Å
Tb ×4 at 0.6784 0.5000 0.0789; neighbours 6 Pt at 3.16–3.96 Å, 11 In at 3.16–4.12 Å, 2 Tb at 4.37 Å
In ×4 at 0.9081 0.5000 0.0497; neighbours 4 Pt at 2.73–2.77 Å, 5 In at 3.11–3.19 Å, 3 Tb at 3.28–3.42 Å
In ×4 at 0.9438 0.0000 0.9383; neighbours 4 Pt at 2.79–3.13 Å, 6 In at 2.99–3.23 Å, 1 Tb at 3.36 Å
In ×4 at 0.6461 0.5000 0.2798; neighbours 5 Pt at 2.79–2.84 Å, 6 In at 3.19–3.36 Å, 2 Tb at 3.40–3.49 Å
In ×4 at 0.7277 0.0000 0.2443; neighbours 3 Pt at 2.72–2.83 Å, 6 In at 2.88–3.43 Å, 3 Tb at 3.16–3.51 Å
In ×4 at 0.9543 0.0000 0.6676; neighbours 3 Pt at 2.76–2.82 Å, 6 In at 3.09–3.21 Å, 3 Tb at 3.25–3.52 Å
In ×4 at 0.7627 0.0000 0.0835; neighbours 3 Pt at 2.71 Å, 6 In at 2.88–3.54 Å, 3 Tb at 3.21–3.38 Å
In ×4 at 0.8773 0.0000 0.1705; neighbours 4 Pt at 2.68–2.74 Å, 5 In at 2.99–3.36 Å, 3 Tb at 3.18–3.38 Å
In ×4 at 0.9711 0.5000 0.8262; neighbours 4 Pt at 2.70–2.78 Å, 5 In at 3.00–3.19 Å, 1 Tb at 3.29 Å
In ×4 at 0.9241 0.5000 0.4938; neighbours 3 Pt at 2.68–2.79 Å, 5 In at 3.04–3.24 Å, 4 Tb at 3.24–3.56 Å
In ×4 at 0.8273 0.5000 0.2832; neighbours 4 Pt at 2.77–2.92 Å, 7 In at 3.24–3.54 Å, 4 Tb at 3.45–4.12 Å
In ×2 at 0.0000 0.0000 0.5000; neighbours 2 Pt at 2.75 Å, 6 In at 3.04–3.18 Å, 4 Tb at 3.45 Å
In ×4 at 0.7866 0.5000 0.5659; neighbours 4 Pt at 2.71–2.82 Å, 5 In at 2.96–3.19 Å, 3 Tb at 3.16–3.23 Å
Pt ×4 at 0.9002 0.0000 0.3656; neighbours 6 In at 2.68–2.92 Å, 3 Tb at 2.83–3.03 Å
Pt ×4 at 0.8209 0.5000 0.0893; neighbours 7 In at 2.70–2.77 Å, 4 Tb at 3.30–3.96 Å
Pt ×4 at 0.8808 0.5000 0.8499; neighbours 7 In at 2.70–2.83 Å, 2 Tb at 3.16 Å, 1 Pt at 3.16 Å
Pt ×4 at 0.5322 0.5000 0.8586; neighbours 8 In at 2.71–3.13 Å, 2 Tb at 3.33 Å
Pt ×4 at 0.6093 0.0000 0.3580; neighbours 7 In at 2.68–2.84 Å, 1 Pt at 3.16 Å, 3 Tb at 3.26–4.10 Å
Pt ×4 at 0.7531 0.5000 0.3639; neighbours 7 In at 2.72–2.82 Å, 4 Tb at 3.11–4.06 Å
Volume 833.4 Å³ per formula unit, formation energy −0.755 eV/atom

Tb3Pt4In12
Space group P-3m1 (No. 164), 57 atoms in the conventional cell
Cell: a = 9.826 Å, c = 15.146 Å
Tb ×2 at 0.3333 0.6667 0.0122; neighbours 6 Pt at 3.12–3.46 Å, 12 In at 3.31–3.53 Å
Tb ×6 at 0.5092 0.4908 0.3052; neighbours 3 Pt at 2.97–3.00 Å, 10 In at 3.18–3.30 Å, 2 Tb at 4.64 Å
Tb ×1 at 0.0000 0.0000 0.5000; neighbours 12 In at 3.37–3.43 Å, 6 Pt at 3.60 Å
In ×2 at 0.3333 0.6667 0.3785; neighbours 3 Pt at 2.76 Å, 1 In at 3.09 Å, 3 Tb at 3.19 Å
In ×6 at 0.2141 0.7859 0.1861; neighbours 3 Pt at 2.73–2.76 Å, 3 Tb at 3.20–3.33 Å, 4 In at 3.37–3.52 Å
In ×6 at 0.7780 0.2220 0.1667; neighbours 2 Pt at 2.71 Å, 5 In at 2.93–3.28 Å, 3 Tb at 3.18–3.31 Å
In ×2 at 0.3333 0.6667 0.5822; neighbours 7 In at 3.09–3.43 Å, 3 Tb at 3.18 Å
In ×6 at 0.2861 0.0000 0.0000; neighbours 2 Pt at 2.68 Å, 8 In at 2.81–3.39 Å, 2 Tb at 3.53 Å
In ×2 at 0.0000 0.0000 0.1252; neighbours 6 In at 3.39 Å
In ×6 at 0.3495 0.0000 0.5000; neighbours 2 Pt at 2.71 Å, 7 In at 2.96–3.43 Å, 3 Tb at 3.30–3.43 Å
In ×6 at 0.8825 0.1175 0.3208; neighbours 2 Pt at 2.67 Å, 5 In at 2.93–3.46 Å, 3 Tb at 3.30–3.37 Å
Pt ×6 at 0.4949 0.5051 0.1096; neighbours 6 In at 2.68–2.73 Å, 3 Tb at 2.97–3.46 Å, 1 Pt at 3.32 Å
Pt ×6 at 0.1720 0.8280 0.3619; neighbours 6 In at 2.67–2.76 Å, 3 Tb at 3.00–3.60 Å
Volume 422.1 Å³ per formula unit, formation energy −0.676 eV/atom

TbPt2In
Space group P6_3/mmc (No. 194), 8 atoms in the conventional cell
Cell: a = 4.768 Å, c = 8.109 Å
Tb ×2 at 0.0000 0.0000 0.5000; neighbours 6 Pt at 2.84 Å, 6 In at 3.42 Å, 8 Tb at 4.05–4.77 Å
In ×2 at 0.6667 0.3333 0.7500; neighbours 8 Pt at 2.74–3.05 Å, 6 Tb at 3.42 Å
Pt ×4 at 0.6667 0.3333 0.0882; neighbours 4 Pt at 2.62–3.10 Å, 4 In at 2.74–3.05 Å, 3 Tb at 2.84 Å
Volume 79.8 Å³ per formula unit, formation energy −0.846 eV/atom

TmPt2In
Space group Fm-3m (No. 225), 16 atoms in the conventional cell
Cell: a = 6.643 Å
Tm ×4 at 0.0000 0.5000 0.5000; neighbours 8 Pt at 2.88 Å, 6 In at 3.32 Å, 12 Tm at 4.70 Å
In ×4 at 0.5000 0.5000 0.5000; neighbours 8 Pt at 2.88 Å, 6 Tm at 3.32 Å
Pt ×8 at 0.2500 0.7500 0.7500; neighbours 4 In at 2.88 Å, 4 Tm at 2.88 Å, 6 Pt at 3.32 Å
Volume 73.3 Å³ per formula unit, formation energy −0.961 eV/atom

TmPtIn
Space group P-62m (No. 189), 9 atoms in the conventional cell
Cell: a = 7.549 Å, c = 3.738 Å
Tm ×3 at 0.4031 0.4031 0.5000; neighbours 5 Pt at 2.96–3.04 Å, 6 In at 3.14–3.26 Å, 6 Tm at 3.74–3.98 Å
In ×3 at 0.0000 0.2634 0.0000; neighbours 4 Pt at 2.73–2.82 Å, 6 Tm at 3.14–3.26 Å, 2 In at 3.44 Å
Pt ×2 at 0.6667 0.3333 0.0000; neighbours 3 In at 2.82 Å, 6 Tm at 2.96 Å
Pt ×1 at 0.0000 0.0000 0.5000; neighbours 6 In at 2.73 Å, 3 Tm at 3.04 Å
Volume 61.5 Å³ per formula unit, formation energy −1.090 eV/atom

UPt2In
Space group P6_3/mmc (No. 194), 8 atoms in the conventional cell
Cell: a = 4.801 Å, c = 8.135 Å
U ×2 at 0.0000 0.0000 0.0000; neighbours 6 Pt at 2.86 Å, 6 In at 3.44 Å, 8 U at 4.07–4.80 Å
In ×2 at 0.6667 0.3333 0.7500; neighbours 8 Pt at 2.75–3.07 Å, 6 U at 3.44 Å
Pt ×4 at 0.6667 0.3333 0.4124; neighbours 4 Pt at 2.64–3.12 Å, 4 In at 2.75–3.07 Å, 3 U at 2.86 Å
Volume 81.2 Å³ per formula unit, formation energy −0.577 eV/atom